Relaxed crystal structures (calculated, from a machine-learned potential, ±0.05 eV/atom)

TiPd2In
Space group P4/mmm (No. 123), 4 atoms in the conventional cell
Cell: a = 3.233 Å, c = 6.215 Å
Ti ×1; neighbours 8 Pd at 2.68 Å, 2 In at 3.11 Å, 4 Ti at 3.23 Å
In ×1; neighbours 8 Pd at 2.85 Å, 2 Ti at 3.11 Å, 4 In at 3.23 Å
Pd ×2; neighbours 4 Ti at 2.68 Å, 6 Pd at 2.81–3.40 Å, 4 In at 2.85 Å
Volume 64.9 Å³ per formula unit, formation energy −0.641 eV/atom
Same arrangement of atoms: TiFe2Al, Ta2MnRu, ScPd2In, ZrPd2In

BaMg14Sn
Space group Amm2 (No. 38), 32 atoms in the conventional cell
Cell: a = 10.437 Å, b = 6.540 Å, c = 11.646 Å
Ba ×2; neighbours 2 Sn at 3.28 Å, 14 Mg at 3.33–4.44 Å
Mg ×2; neighbours 12 Mg at 3.14–3.41 Å
Mg ×2; neighbours 12 Mg at 3.15–3.35 Å
Mg ×4; neighbours 1 Sn at 3.05 Å, 8 Mg at 3.18–3.37 Å, 2 Ba at 3.33–3.35 Å
Mg ×4; neighbours 12 Mg at 3.10–3.41 Å
Mg ×8; neighbours 10 Mg at 3.12–3.46 Å, 1 Sn at 3.30 Å, 1 Ba at 3.41 Å
Mg ×4; neighbours 11 Mg at 3.18–3.36 Å, 1 Sn at 3.20 Å, 2 Ba at 4.44 Å
Mg ×4; neighbours 11 Mg at 3.10–3.46 Å, 1 Ba at 3.35 Å
Sn ×2; neighbours 8 Mg at 3.05–3.30 Å, 2 Ba at 3.28 Å
Volume 397.4 Å³ per formula unit, formation energy 0.009 eV/atom

Na2FeSnP3O12
Space group P1 (No. 1), 76 atoms in the conventional cell
Cell: a = 8.099 Å, b = 9.203 Å, c = 15.733 Å, α = 80.94 °, β = 82.57 °, γ = 72.12 °
Na: neighbours 4 to 7 O at 2.13–2.97 Å
Fe: neighbours 4 to 5 O at 1.72–2.23 Å
Sn: neighbours 3 to 4 O at 2.07–2.87 Å
P: neighbours 4 O at 1.46–1.69 Å
O: neighbours 0 to 1 O at 1.47–1.53 Å, 0 to 1 Sn at 2.07–2.87 Å, 0 to 2 Na at 2.13–2.97 Å, 0 to 2 P at 1.46–1.69 Å, 0 to 2 Fe at 1.72–2.23 Å
Volume 274.5 Å³ per formula unit, formation energy −1.965 eV/atom